# Median bond lengths in relaxed crystals (computed)

bond   neighbours  average length, median (Å)  average length, middle 80% (Å)  crystals  example
V–Cl   6           2.46                        2.31–2.49                       24        Rb2NaVCl6
Nb–Cl  6           2.37                        2.35–2.41                       27        NbSeCl9
Ta–Cl  6           2.41                        2.35–2.47                       32        CsTaCl6